## Crystal structure (calculated, ±0.7 kcal/mol per atom)

NiZrO3
Space group Imm2 (No. 44), 10 atoms in the conventional cell
Cell: a = 3.140 Å, b = 4.064 Å, c = 9.330 Å
Zr ×2 at 0.0000 0.5000 0.2526; neighbours 6 O at 2.08–2.10 Å
Ni ×2 at 0.5000 0.0000 0.4445; neighbours 6 O at 2.07–2.15 Å
O ×2 at 0.5000 0.5000 0.4019; neighbours 2 Ni at 2.07 Å, 2 Zr at 2.10 Å
O ×2 at 0.0000 0.0000 0.2984; neighbours 2 Zr at 2.08 Å, 2 Ni at 2.08 Å
O ×2 at 0.0000 0.0000 0.6025; neighbours 2 Zr at 2.10 Å, 2 Ni at 2.15 Å
Volume 59.5 Å³ per formula unit, formation energy -302 kcal/mol